## Relaxed crystal structures (calculated, from a machine-learned potential, ±0.7 kcal/mol per atom)

LiCrC2O6
Space group R-3 (No. 148), 30 atoms in the conventional cell
Cell: a = 4.566 Å, c = 14.702 Å
Li ×3 at 0.0000 0.0000 0.0000; neighbours 6 O at 2.14 Å
Cr ×3 at 0.3333 0.6667 0.1667; neighbours 6 O at 1.98 Å
C ×6 at 0.0000 0.0000 0.2445; neighbours 3 O at 1.28 Å
O ×18 at 0.9542 0.6063 0.0881; neighbours 1 C at 1.28 Å, 1 Cr at 1.98 Å, 1 Li at 2.14 Å
Volume 88.5 Å³ per formula unit, formation energy -444 kcal/mol

Li4Cr3C6O18
Space group P-1 (No. 2), 31 atoms in the conventional cell
Cell: a = 4.614 Å, b = 5.793 Å, c = 12.197 Å, α = 76.71 °, β = 80.55 °, γ = 66.87 °
Li ×2 at 0.2178 0.4245 0.0902; neighbours 5 O at 2.04–2.09 Å
Li ×2 at 0.3922 0.5816 0.6123; neighbours 6 O at 1.94–2.42 Å
Cr ×2 at 0.3359 0.9711 0.3349; neighbours 6 O at 1.96–2.02 Å
Cr ×1 at 0.0000 0.0000 0.0000; neighbours 6 O at 2.02–2.36 Å
C ×2 at 0.1206 0.2317 0.5310; neighbours 3 O at 1.27–1.30 Å
C ×2 at 0.4523 0.2771 0.8627; neighbours 3 O at 1.27–1.31 Å
C ×2 at 0.2148 0.8192 0.7916; neighbours 3 O at 1.26–1.29 Å
O ×2 at 0.7280 0.2589 0.8782; neighbours 1 C at 1.28 Å, 1 Cr at 2.04 Å, 1 Li at 2.07 Å
O ×2 at 0.6105 0.7520 0.4617; neighbours 1 C at 1.30 Å, 1 Cr at 2.02 Å, 2 Li at 2.17–2.32 Å
O ×2 at 0.4019 0.8179 0.7007; neighbours 1 C at 1.29 Å, 1 Li at 1.94 Å, 1 Cr at 1.97 Å
O ×2 at 0.3102 0.8071 0.8848; neighbours 1 C at 1.26 Å, 1 Cr at 2.02 Å, 1 Li at 2.09 Å
O ×2 at 0.0560 0.2113 0.4363; neighbours 1 C at 1.28 Å, 1 Cr at 2.00 Å, 1 Li at 2.05 Å
O ×2 at 0.3935 0.2718 0.7623; neighbours 1 C at 1.31 Å, 1 Cr at 1.96 Å, 1 Li at 2.25 Å
O ×2 at 0.9161 0.2503 0.6154; neighbours 1 C at 1.27 Å, 1 Cr at 1.99 Å, 1 Li at 2.42 Å
O ×2 at 0.2309 0.3119 0.9418; neighbours 1 C at 1.27 Å, 2 Li at 2.04–2.07 Å, 1 Cr at 2.36 Å
O ×2 at 0.0610 0.1824 0.2129; neighbours 1 C at 1.29 Å, 1 Cr at 1.97 Å, 1 Li at 2.05 Å
Volume 290.8 Å³ per formula unit, formation energy -1354 kcal/mol

Li2CrC2O6
Space group Fdd2 (No. 43), 88 atoms in the conventional cell
Cell: a = 10.553 Å, b = 16.303 Å, c = 5.377 Å
Li ×16 at 0.5483 0.6770 0.6673; neighbours 5 O at 1.94–2.39 Å
Cr ×8 at 0.7500 0.7500 0.2419; neighbours 4 O at 2.01 Å
C ×16 at 0.5264 0.6505 0.2076; neighbours 3 O at 1.26–1.30 Å
O ×16 at 0.9874 0.6063 0.8851; neighbours 1 C at 1.26 Å, 2 Li at 2.01–2.07 Å
O ×16 at 0.5329 0.6216 0.9855; neighbours 1 C at 1.29 Å, 1 Li at 1.94 Å, 1 Cr at 2.01 Å
O ×16 at 0.5618 0.7257 0.2493; neighbours 1 C at 1.30 Å, 2 Li at 2.02–2.39 Å, 1 Cr at 2.03 Å
Volume 115.6 Å³ per formula unit, formation energy -481 kcal/mol

LiCr2C4O12
Space group P1 (No. 1), 19 atoms in the conventional cell
Cell: a = 4.839 Å, b = 6.408 Å, c = 7.585 Å, α = 88.79 °, β = 85.98 °, γ = 68.19 °
Li ×1 at 0.3434 0.8673 0.4495; neighbours 4 O at 1.92–2.11 Å
Cr ×1 at 0.0007 0.0035 0.9982; neighbours 6 O at 1.82–2.04 Å
Cr ×1 at 0.0118 0.4883 0.4958; neighbours 6 O at 1.98–2.05 Å
C ×1 at 0.1440 0.1257 0.7308; neighbours 3 O at 1.28 Å
C ×1 at 0.9145 0.3526 0.2343; neighbours 3 O at 1.27–1.30 Å
C ×1 at 0.0901 0.6492 0.7576; neighbours 3 O at 1.27–1.29 Å
C ×1 at 0.8513 0.8684 0.2678; neighbours 3 O at 1.27–1.29 Å
O ×1 at 0.3153 0.0632 0.8594; neighbours 1 C at 1.28 Å, 1 Cr at 1.94 Å
O ×1 at 0.2306 0.1789 0.5796; neighbours 1 C at 1.28 Å, 1 Cr at 1.98 Å, 1 Li at 2.11 Å
O ×1 at 0.1472 0.3978 0.2469; neighbours 1 C at 1.27 Å, 1 Cr at 1.98 Å
O ×1 at 0.8835 0.1177 0.7651; neighbours 1 C at 1.29 Å, 1 Cr at 1.94 Å
O ×1 at 0.8558 0.2893 0.0843; neighbours 1 C at 1.30 Å, 1 Cr at 1.82 Å
O ×1 at 0.7395 0.3781 0.3724; neighbours 1 C at 1.27 Å, 1 Cr at 2.00 Å
O ×1 at 0.2556 0.6406 0.6149; neighbours 1 C at 1.29 Å, 1 Li at 2.04 Å, 1 Cr at 2.05 Å
O ×1 at 0.1414 0.7154 0.9071; neighbours 1 C at 1.29 Å, 1 Cr at 1.85 Å
O ×1 at 0.1104 0.8843 0.2449; neighbours 1 C at 1.29 Å, 1 Li at 1.96 Å, 1 Cr at 2.04 Å
O ×1 at 0.8796 0.5783 0.7454; neighbours 1 C at 1.27 Å, 1 Cr at 1.98 Å
O ×1 at 0.7661 0.7906 0.4084; neighbours 1 C at 1.28 Å, 1 Li at 1.92 Å, 1 Cr at 1.99 Å
O ×1 at 0.6854 0.9370 0.1388; neighbours 1 C at 1.27 Å, 1 Cr at 1.97 Å
Volume 217.8 Å³ per formula unit, formation energy -716 kcal/mol

Li3CrCPO7
Space group P1 (No. 1), 52 atoms in the conventional cell
Cell: a = 6.266 Å, b = 8.716 Å, c = 9.857 Å, α = 97.44 °, β = 92.92 °, γ = 93.53 °
Li ×1 at 0.6480 0.0947 0.5668; neighbours 4 O at 1.95–2.10 Å
Li ×1 at 0.6957 0.0936 0.0842; neighbours 5 O at 1.93–2.28 Å
Li ×1 at 0.5030 0.2904 0.8456; neighbours 4 O at 1.95–2.32 Å
Li ×1 at 0.9568 0.2780 0.3466; neighbours 5 O at 2.02–2.39 Å
Li ×1 at 0.4784 0.3047 0.3608; neighbours 4 O at 1.91–2.06 Å
Li ×1 at 0.2544 0.3858 0.5778; neighbours 4 O at 1.92–2.02 Å
Li ×1 at 0.4539 0.7411 0.6462; neighbours 4 O at 1.93–2.18 Å
Li ×1 at 0.0274 0.7046 0.6744; neighbours 4 O at 1.90–2.20 Å
Li ×1 at 0.4453 0.7664 0.1438; neighbours 5 O at 1.96–2.29 Å
Li ×1 at 0.0124 0.7279 0.1877; neighbours 5 O at 1.96–2.21 Å
Li ×1 at 0.1701 0.9153 0.9180; neighbours 4 O at 1.93–2.02 Å
Li ×1 at 0.1468 0.9192 0.4276; neighbours 4 O at 1.91–2.06 Å
Cr ×1 at 0.9870 0.2552 0.8121; neighbours 5 O at 2.04–2.40 Å
Cr ×1 at 0.2531 0.3362 0.0945; neighbours 5 O at 1.99–2.35 Å
Cr ×1 at 0.7519 0.6641 0.9138; neighbours 5 O at 1.97–2.44 Å
Cr ×1 at 0.7440 0.6708 0.4106; neighbours 6 O at 1.98–2.56 Å
P ×1 at 0.7596 0.4043 0.6204; neighbours 4 O at 1.52–1.58 Å
P ×1 at 0.7544 0.4091 0.1312; neighbours 4 O at 1.52–1.55 Å
P ×1 at 0.2527 0.5874 0.8668; neighbours 4 O at 1.52–1.55 Å
P ×1 at 0.2513 0.5953 0.3605; neighbours 4 O at 1.52–1.55 Å
C ×1 at 0.2690 0.0201 0.6839; neighbours 3 O at 1.26–1.31 Å
C ×1 at 0.2889 0.0297 0.1759; neighbours 3 O at 1.28 Å
C ×1 at 0.7747 0.9607 0.8254; neighbours 3 O at 1.28–1.29 Å
C ×1 at 0.7635 0.9619 0.3307; neighbours 3 O at 1.27–1.31 Å
O ×1 at 0.3420 0.0266 0.5677; neighbours 1 C at 1.26 Å, 2 Li at 1.91–1.97 Å
O ×1 at 0.7556 0.0762 0.7563; neighbours 1 C at 1.29 Å, 1 Li at 1.98 Å, 1 Cr at 2.06 Å
O ×1 at 0.3806 0.9957 0.0635; neighbours 1 C at 1.28 Å, 3 Li at 1.93–2.29 Å
O ×1 at 0.2614 0.1448 0.7722; neighbours 1 C at 1.31 Å, 1 Li at 1.96 Å, 1 Cr at 2.05 Å
O ×1 at 0.7457 0.0863 0.2783; neighbours 1 C at 1.27 Å, 2 Li at 1.93–2.08 Å
O ×1 at 0.2778 0.1725 0.2285; neighbours 1 C at 1.29 Å, 1 Li at 1.97 Å, 1 Cr at 2.07 Å
O ×1 at 0.9496 0.3092 0.5802; neighbours 1 P at 1.53 Å, 2 Li at 1.99–2.29 Å, 1 Cr at 2.40 Å
O ×1 at 0.5540 0.3192 0.5527; neighbours 1 P at 1.52 Å, 3 Li at 1.91–2.10 Å
O ×1 at 0.9379 0.3013 0.1078; neighbours 1 P at 1.54 Å, 1 Cr at 1.99 Å, 2 Li at 2.27–2.39 Å
O ×1 at 0.5610 0.3216 0.0440; neighbours 1 P at 1.55 Å, 2 Li at 1.95–2.28 Å, 1 Cr at 2.02 Å
O ×1 at 0.2046 0.4231 0.9071; neighbours 1 P at 1.55 Å, 2 Cr at 2.04–2.10 Å, 1 Li at 2.32 Å
O ×1 at 0.7500 0.4076 0.7804; neighbours 1 P at 1.58 Å, 1 Li at 1.98 Å, 2 Cr at 2.09–2.44 Å
O ×1 at 0.2145 0.4306 0.3932; neighbours 1 P at 1.52 Å, 3 Li at 1.92–2.06 Å
O ×1 at 0.7084 0.4248 0.2834; neighbours 1 P at 1.53 Å, 2 Li at 1.97–2.19 Å, 1 Cr at 2.33 Å
O ×1 at 0.2848 0.5717 0.7135; neighbours 1 P at 1.52 Å, 3 Li at 1.96–2.09 Å
O ×1 at 0.7907 0.5717 0.5897; neighbours 1 P at 1.53 Å, 1 Li at 1.91 Å, 1 Cr at 2.08 Å
O ×1 at 0.2844 0.5919 0.2071; neighbours 1 P at 1.53 Å, 2 Li at 1.96–2.15 Å, 1 Cr at 2.35 Å
O ×1 at 0.8108 0.5670 0.0867; neighbours 1 P at 1.52 Å, 1 Li at 1.96 Å, 1 Cr at 2.03 Å
O ×1 at 0.0666 0.6913 0.8956; neighbours 1 P at 1.54 Å, 1 Cr at 1.99 Å, 2 Li at 2.00–2.20 Å
O ×1 at 0.4466 0.6650 0.9532; neighbours 1 P at 1.52 Å, 1 Li at 1.97 Å, 1 Cr at 1.97 Å
O ×1 at 0.4388 0.6828 0.4505; neighbours 1 P at 1.54 Å, 1 Li at 1.93 Å, 1 Cr at 1.98 Å
O ×1 at 0.0591 0.6944 0.3928; neighbours 1 P at 1.55 Å, 2 Li at 1.98–2.09 Å, 1 Cr at 1.99 Å
O ×1 at 0.6998 0.8240 0.7737; neighbours 1 C at 1.28 Å, 1 Li at 1.98 Å, 1 Cr at 2.11 Å
O ×1 at 0.2052 0.8901 0.7205; neighbours 1 C at 1.28 Å, 3 Li at 1.90–2.18 Å
O ×1 at 0.7152 0.8261 0.2591; neighbours 1 C at 1.31 Å, 2 Li at 1.99–2.21 Å, 1 Cr at 2.15 Å
O ×1 at 0.8710 0.9833 0.9443; neighbours 1 C at 1.28 Å, 2 Li at 1.99–2.02 Å
O ×1 at 0.2097 0.9205 0.2368; neighbours 1 C at 1.28 Å, 3 Li at 1.94–2.21 Å
O ×1 at 0.8320 0.9641 0.4560; neighbours 1 C at 1.28 Å, 2 Li at 1.95–2.06 Å, 1 Cr at 2.56 Å
Volume 132.9 Å³ per formula unit, formation energy -682 kcal/mol

Li3CrCPO7
Space group P1 (No. 1), 52 atoms in the conventional cell
Cell: a = 6.297 Å, b = 8.642 Å, c = 9.855 Å, α = 97.35 °, β = 92.38 °, γ = 94.39 °
Li ×1 at 0.6763 0.0862 0.5843; neighbours 4 O at 1.95–2.20 Å
Li ×1 at 0.6363 0.0727 0.0685; neighbours 4 O at 1.93–2.18 Å
Li ×1 at 0.5012 0.2857 0.8550; neighbours 5 O at 1.92–2.23 Å
Li ×1 at 0.9796 0.2557 0.3244; neighbours 4 O at 2.02–2.20 Å
Li ×1 at 0.5420 0.2581 0.3447; neighbours 4 O at 1.96–2.10 Å
Li ×1 at 0.7474 0.6393 0.9094; neighbours 4 O at 1.93–2.02 Å
Li ×1 at 0.4473 0.7560 0.6459; neighbours 4 O at 1.94–2.28 Å
Li ×1 at 0.0071 0.7251 0.6948; neighbours 5 O at 1.92–2.22 Å
Li ×1 at 0.5309 0.6968 0.1386; neighbours 4 O at 1.87–2.05 Å
Li ×1 at 0.0615 0.7074 0.1342; neighbours 4 O at 1.99–2.19 Å
Li ×1 at 0.1261 0.9098 0.9209; neighbours 4 O at 1.86–1.99 Å
Li ×1 at 0.1488 0.9204 0.4128; neighbours 4 O at 1.91–2.01 Å
Cr ×1 at 0.9690 0.2767 0.8508; neighbours 6 O at 2.04–2.44 Å
Cr ×1 at 0.2597 0.3391 0.5919; neighbours 5 O at 2.03–2.33 Å
Cr ×1 at 0.2597 0.3363 0.0926; neighbours 5 O at 1.99–2.26 Å
Cr ×1 at 0.7622 0.6669 0.4143; neighbours 5 O at 1.99–2.48 Å
P ×1 at 0.7550 0.4145 0.6375; neighbours 4 O at 1.51–1.56 Å
P ×1 at 0.7634 0.4063 0.1272; neighbours 4 O at 1.51–1.56 Å
P ×1 at 0.2640 0.6016 0.8722; neighbours 4 O at 1.51–1.58 Å
P ×1 at 0.2551 0.5899 0.3739; neighbours 4 O at 1.53–1.55 Å
C ×1 at 0.2780 0.0308 0.6728; neighbours 3 O at 1.27–1.31 Å
C ×1 at 0.2480 0.0384 0.1671; neighbours 3 O at 1.26–1.32 Å
C ×1 at 0.7554 0.9698 0.8232; neighbours 3 O at 1.26–1.32 Å
C ×1 at 0.7577 0.9695 0.3281; neighbours 3 O at 1.28 Å
O ×1 at 0.3621 0.0057 0.5573; neighbours 1 C at 1.28 Å, 2 Li at 1.95–2.04 Å
O ×1 at 0.7231 0.1092 0.7881; neighbours 1 C at 1.32 Å, 2 Li at 2.00–2.20 Å, 1 Cr at 2.06 Å
O ×1 at 0.3192 0.0289 0.0473; neighbours 1 C at 1.28 Å, 2 Li at 1.86–2.00 Å
O ×1 at 0.2706 0.1750 0.7310; neighbours 1 C at 1.31 Å, 1 Li at 1.96 Å, 2 Cr at 2.10–2.44 Å
O ×1 at 0.7078 0.0813 0.2623; neighbours 1 C at 1.28 Å, 3 Li at 1.93–2.20 Å
O ×1 at 0.2511 0.1789 0.2379; neighbours 1 C at 1.32 Å, 2 Li at 2.06–2.10 Å, 1 Cr at 2.10 Å
O ×1 at 0.9487 0.3129 0.6383; neighbours 1 P at 1.56 Å, 2 Cr at 2.03–2.16 Å
O ×1 at 0.5747 0.3154 0.5467; neighbours 1 P at 1.55 Å, 2 Li at 1.99–2.20 Å, 1 Cr at 2.07 Å
O ×1 at 0.9427 0.3074 0.0659; neighbours 1 P at 1.56 Å, 2 Cr at 1.99–2.12 Å
O ×1 at 0.5636 0.3125 0.0540; neighbours 1 P at 1.54 Å, 2 Li at 1.96–2.18 Å, 1 Cr at 1.99 Å
O ×1 at 0.2295 0.4295 0.9095; neighbours 1 P at 1.58 Å, 2 Cr at 2.04–2.08 Å, 1 Li at 2.23 Å
O ×1 at 0.6925 0.4381 0.7866; neighbours 1 P at 1.53 Å, 2 Li at 1.92–1.99 Å, 1 Cr at 2.42 Å
O ×1 at 0.1948 0.4274 0.4149; neighbours 1 P at 1.54 Å, 1 Li at 2.02 Å, 1 Cr at 2.03 Å
O ×1 at 0.7597 0.4028 0.2812; neighbours 1 P at 1.52 Å, 2 Li at 1.96–2.02 Å, 1 Cr at 2.48 Å
O ×1 at 0.2776 0.5879 0.7164; neighbours 1 P at 1.53 Å, 2 Li at 1.95–2.17 Å, 1 Cr at 2.33 Å
O ×1 at 0.8165 0.5683 0.5862; neighbours 1 P at 1.51 Å, 1 Li at 1.92 Å, 1 Cr at 2.02 Å
O ×1 at 0.2900 0.5750 0.2185; neighbours 1 P at 1.55 Å, 2 Li at 2.02–2.11 Å, 1 Cr at 2.26 Å
O ×1 at 0.7898 0.5732 0.0962; neighbours 1 P at 1.51 Å, 3 Li at 1.99–2.05 Å
O ×1 at 0.0662 0.6884 0.9112; neighbours 1 P at 1.54 Å, 4 Li at 1.91–2.22 Å
O ×1 at 0.4598 0.6835 0.9506; neighbours 1 P at 1.51 Å, 2 Li at 1.87–1.93 Å
O ×1 at 0.4561 0.6639 0.4564; neighbours 1 P at 1.53 Å, 1 Li at 1.94 Å, 1 Cr at 1.99 Å
O ×1 at 0.0782 0.7005 0.4038; neighbours 1 P at 1.54 Å, 1 Li at 1.91 Å, 1 Cr at 2.00 Å
O ×1 at 0.7200 0.8503 0.7343; neighbours 1 C at 1.26 Å, 2 Li at 1.96–2.20 Å
O ×1 at 0.2038 0.9184 0.7330; neighbours 1 C at 1.27 Å, 3 Li at 1.94–2.28 Å
O ×1 at 0.7055 0.8262 0.2794; neighbours 1 C at 1.28 Å, 1 Li at 1.92 Å, 1 Cr at 2.07 Å
O ×1 at 0.8270 0.9635 0.9449; neighbours 1 C at 1.27 Å, 2 Li at 1.95–1.99 Å
O ×1 at 0.1747 0.9204 0.2186; neighbours 1 C at 1.26 Å, 2 Li at 1.93–1.99 Å
O ×1 at 0.8630 0.0023 0.4443; neighbours 1 C at 1.29 Å, 2 Li at 1.95–2.01 Å
Volume 132.4 Å³ per formula unit, formation energy -681 kcal/mol

Li3CrCPO7
Space group P2_1/c (No. 14), 52 atoms in the conventional cell
Cell: a = 9.508 Å, b = 6.370 Å, c = 9.714 Å, β = 114.56 °
Li ×4 at 0.0962 0.0910 0.9589; neighbours 4 O at 1.86–1.99 Å
Li ×4 at 0.3069 0.4987 0.7826; neighbours 4 O at 1.96–2.04 Å
Li ×4 at 0.3822 0.7512 0.5801; neighbours 5 O at 1.99–2.36 Å
Cr ×4 at 0.2589 0.9609 0.7614; neighbours 5 O at 2.02–2.46 Å
P ×4 at 0.3990 0.2515 0.5694; neighbours 4 O at 1.53–1.55 Å
C ×4 at 0.0480 0.7060 0.8541; neighbours 3 O at 1.26–1.30 Å
O ×4 at 0.0379 0.7078 0.4665; neighbours 1 C at 1.26 Å, 2 Li at 1.86–1.99 Å
O ×4 at 0.0687 0.1153 0.7502; neighbours 1 C at 1.29 Å, 1 Li at 1.94 Å, 1 Cr at 2.02 Å
O ×4 at 0.1773 0.7089 0.8390; neighbours 1 C at 1.30 Å, 2 Li at 2.04–2.36 Å, 1 Cr at 2.06 Å
O ×4 at 0.3152 0.0585 0.5916; neighbours 1 P at 1.53 Å, 1 Cr at 2.03 Å, 1 Li at 2.08 Å
O ×4 at 0.3125 0.4497 0.5794; neighbours 1 P at 1.53 Å, 3 Li at 1.91–2.03 Å
O ×4 at 0.4339 0.7546 0.8062; neighbours 1 P at 1.55 Å, 2 Li at 1.98–2.04 Å, 1 Cr at 2.02 Å
O ×4 at 0.4062 0.2591 0.9141; neighbours 1 P at 1.54 Å, 2 Li at 1.96–1.99 Å, 1 Cr at 2.46 Å
Volume 133.8 Å³ per formula unit, formation energy -682 kcal/mol

Li3CrCPO7
Space group P1 (No. 1), 52 atoms in the conventional cell
Cell: a = 4.885 Å, b = 8.626 Å, c = 12.783 Å, α = 90.44 °, β = 90.03 °, γ = 96.71 °
Li ×1 at 0.8356 0.9265 0.0534; neighbours 4 O at 1.90–1.99 Å
Li ×1 at 0.8500 0.9304 0.5577; neighbours 4 O at 1.90–2.04 Å
Li ×1 at 0.3015 0.7343 0.5273; neighbours 5 O at 1.96–2.39 Å
Li ×1 at 0.2820 0.6955 0.2635; neighbours 4 O at 1.96–2.02 Å
Li ×1 at 0.2732 0.7033 0.7600; neighbours 4 O at 1.91–2.07 Å
Li ×1 at 0.7821 0.6269 0.8768; neighbours 5 O at 1.92–2.24 Å
Li ×1 at 0.7248 0.3012 0.0081; neighbours 4 O at 1.96–2.04 Å
Li ×1 at 0.7010 0.2627 0.2760; neighbours 5 O at 1.96–2.39 Å
Li ×1 at 0.7196 0.3023 0.5126; neighbours 4 O at 1.96–2.01 Å
Li ×1 at 0.7072 0.2715 0.7686; neighbours 5 O at 1.97–2.29 Å
Li ×1 at 0.1488 0.0679 0.3067; neighbours 4 O at 1.89–2.06 Å
Li ×1 at 0.1585 0.0724 0.8059; neighbours 4 O at 1.92–2.04 Å
Cr ×1 at 0.2755 0.7396 0.9932; neighbours 5 O at 2.02–2.44 Å
Cr ×1 at 0.8141 0.6606 0.3891; neighbours 5 O at 2.00–2.46 Å
Cr ×1 at 0.1892 0.3394 0.1375; neighbours 5 O at 1.99–2.43 Å
Cr ×1 at 0.1919 0.3433 0.6364; neighbours 5 O at 2.00–2.41 Å
P ×1 at 0.7568 0.6063 0.1398; neighbours 4 O at 1.53–1.54 Å
P ×1 at 0.7592 0.6103 0.6420; neighbours 4 O at 1.51–1.56 Å
P ×1 at 0.2444 0.3904 0.3893; neighbours 4 O at 1.52–1.55 Å
P ×1 at 0.2557 0.3976 0.8898; neighbours 4 O at 1.53 Å
C ×1 at 0.6450 0.9475 0.3656; neighbours 3 O at 1.27–1.31 Å
C ×1 at 0.6577 0.9537 0.8651; neighbours 3 O at 1.27–1.31 Å
C ×1 at 0.3546 0.0529 0.6162; neighbours 3 O at 1.26–1.31 Å
C ×1 at 0.3404 0.0493 0.1130; neighbours 3 O at 1.27–1.30 Å
O ×1 at 0.9009 0.9686 0.9035; neighbours 1 C at 1.28 Å, 2 Li at 1.92–1.97 Å
O ×1 at 0.8920 0.9656 0.4009; neighbours 1 C at 1.28 Å, 2 Li at 1.89–2.04 Å
O ×1 at 0.4470 0.9347 0.0713; neighbours 1 C at 1.28 Å, 1 Li at 1.92 Å, 1 Cr at 2.04 Å
O ×1 at 0.4638 0.9400 0.5776; neighbours 1 C at 1.26 Å, 2 Li at 1.91–1.96 Å
O ×1 at 0.5084 0.8082 0.3723; neighbours 1 C at 1.31 Å, 2 Li at 1.96–2.29 Å, 1 Cr at 2.08 Å
O ×1 at 0.5097 0.8169 0.8698; neighbours 1 C at 1.31 Å, 2 Li at 2.00–2.23 Å, 1 Cr at 2.02 Å
O ×1 at 0.8738 0.7019 0.5438; neighbours 1 P at 1.56 Å, 2 Li at 1.99–2.09 Å, 1 Cr at 2.02 Å
O ×1 at 0.8684 0.6991 0.0430; neighbours 1 P at 1.54 Å, 2 Li at 1.99–2.24 Å, 1 Cr at 2.08 Å
O ×1 at 0.8864 0.6913 0.2360; neighbours 1 P at 1.53 Å, 1 Li at 1.96 Å, 1 Cr at 2.00 Å
O ×1 at 0.8847 0.6935 0.7376; neighbours 1 P at 1.51 Å, 2 Li at 1.91 Å
O ×1 at 0.1680 0.5572 0.3863; neighbours 1 P at 1.53 Å, 2 Li at 2.02–2.39 Å, 1 Cr at 2.04 Å
O ×1 at 0.1734 0.5642 0.8892; neighbours 1 P at 1.54 Å, 1 Cr at 2.02 Å, 2 Li at 2.05–2.07 Å
O ×1 at 0.4414 0.6009 0.6404; neighbours 1 P at 1.55 Å, 2 Li at 1.99–2.02 Å, 1 Cr at 2.41 Å
O ×1 at 0.4400 0.5993 0.1413; neighbours 1 P at 1.54 Å, 1 Li at 1.96 Å, 2 Cr at 2.43 Å
O ×1 at 0.5601 0.3971 0.3900; neighbours 1 P at 1.54 Å, 2 Li at 1.97–2.03 Å, 1 Cr at 2.46 Å
O ×1 at 0.5711 0.4064 0.8903; neighbours 1 P at 1.53 Å, 3 Li at 1.96–2.09 Å
O ×1 at 0.8308 0.4383 0.1357; neighbours 1 P at 1.53 Å, 1 Cr at 2.04 Å, 2 Li at 2.04–2.39 Å
O ×1 at 0.8339 0.4417 0.6357; neighbours 1 P at 1.54 Å, 2 Li at 2.01–2.29 Å, 1 Cr at 2.03 Å
O ×1 at 0.1143 0.3044 0.4839; neighbours 1 P at 1.52 Å, 1 Li at 1.96 Å, 1 Cr at 2.00 Å
O ×1 at 0.1275 0.2965 0.2920; neighbours 1 P at 1.55 Å, 2 Li at 2.00–2.08 Å, 1 Cr at 2.03 Å
O ×1 at 0.1374 0.3064 0.7926; neighbours 1 P at 1.54 Å, 1 Cr at 2.04 Å, 2 Li at 2.04–2.11 Å
O ×1 at 0.1270 0.3097 0.9843; neighbours 1 P at 1.53 Å, 1 Li at 1.98 Å, 1 Cr at 1.99 Å
O ×1 at 0.4867 0.1844 0.1196; neighbours 1 C at 1.30 Å, 2 Li at 2.04–2.32 Å, 1 Cr at 2.10 Å
O ×1 at 0.4926 0.1924 0.6209; neighbours 1 C at 1.31 Å, 2 Li at 1.96–2.22 Å, 1 Cr at 2.08 Å
O ×1 at 0.5343 0.0578 0.3246; neighbours 1 C at 1.27 Å, 2 Li at 1.91–1.96 Å
O ×1 at 0.5546 0.0666 0.8238; neighbours 1 C at 1.27 Å, 2 Li at 1.96–1.97 Å
O ×1 at 0.0951 0.0336 0.1478; neighbours 1 C at 1.27 Å, 2 Li at 1.90–2.06 Å
O ×1 at 0.1079 0.0379 0.6519; neighbours 1 C at 1.28 Å, 2 Li at 1.90–2.00 Å
Volume 133.8 Å³ per formula unit, formation energy -683 kcal/mol